Relaxed crystal structures (calculated, ±0.05 eV/atom)

C6H19N5O10S2
Space group P1 (No. 1), 84 atoms in the conventional cell
Cell: a = 6.566 Å, b = 10.236 Å, c = 11.697 Å, α = 80.36 °, β = 82.48 °, γ = 87.78 °
H: neighbours 0 to 1 O at 1.04 Å, 0 to 1 C at 1.08 Å
C: neighbours 3 H at 1.08 Å, 1 N at 1.49 Å
S: neighbours 2 O at 1.42 Å, 2 N at 1.57–1.82 Å
N: neighbours 0 to 2 S at 1.57–1.82 Å, 0 to 3 C at 1.49 Å, 0 to 3 O at 1.21–1.34 Å
O: neighbours 0 to 1 S at 1.42 Å, 0 to 1 N at 1.21–1.34 Å, 0 to 1 H at 1.04 Å
Volume 384.1 Å³ per formula unit, formation energy −0.351 eV/atom

CaNiTiP3O12
Space group Cc (No. 9), 72 atoms in the conventional cell
Cell: a = 14.680 Å, b = 8.399 Å, c = 8.790 Å, β = 125.20 °
Ca ×4 at 0.2495 0.7526 0.9935
Ti ×4 at 0.3942 0.7512 0.4387
Ni ×4 at 0.1055 0.2468 0.0617
P ×4 at 0.0046 0.4650 0.2623
P ×4 at 0.3546 0.3911 0.2481
P ×4 at 0.1435 0.8997 0.2468
O ×4 at 0.5764 0.9371 0.9383
O ×4 at 0.4573 0.6749 0.9239
O ×4 at 0.9157 0.3664 0.2614
O ×4 at 0.6528 0.6265 0.9234
O ×4 at 0.0834 0.3561 0.2540
O ×4 at 0.3464 0.5737 0.2514
O ×4 at 0.2574 0.3157 0.2417
O ×4 at 0.3478 0.6433 0.5698
O ×4 at 0.1512 0.0811 0.2336
O ×4 at 0.0362 0.1638 0.5704
O ×4 at 0.2378 0.8195 0.2466
O ×4 at 0.4356 0.9323 0.5843
Volume 221.4 Å³ per formula unit, formation energy −2.584 eV/atom

H7NO6
Space group P2_1 (No. 4), 56 atoms in the conventional cell
Cell: a = 3.381 Å, b = 14.497 Å, c = 9.652 Å, β = 98.24 °
H ×2 at 0.2801 0.5726 0.3597
H ×2 at 0.5406 0.6586 0.3963
H ×2 at 0.6346 0.6024 0.1919
H ×2 at 0.4536 0.3312 0.1331
H ×2 at 0.7090 0.3931 0.0520
H ×2 at 0.2276 0.9238 0.3357
H ×2 at 0.3691 0.0153 0.4131
H ×2 at 0.6783 0.0799 0.1908
H ×2 at 0.8224 0.9921 0.1173
H ×2 at 0.1589 0.8973 0.7242
H ×2 at 0.8445 0.8415 0.6032
H ×2 at 0.1173 0.9240 0.5475
H ×2 at 0.1233 0.1590 0.9168
H ×2 at 0.4479 0.0779 0.9819
N ×2 at 0.0525 0.8075 0.1562
N ×2 at 0.4283 0.1973 0.3441
O ×2 at 0.9305 0.7814 0.2634
O ×2 at 0.2907 0.2243 0.2257
O ×2 at 0.0748 0.7537 0.0552
O ×2 at 0.3858 0.2451 0.4504
O ×2 at 0.1635 0.8903 0.1438
O ×2 at 0.6125 0.1220 0.3613
O ×2 at 0.5285 0.6007 0.3447
O ×2 at 0.5740 0.3920 0.1344
O ×2 at 0.3058 0.9512 0.4274
O ×2 at 0.7397 0.0556 0.1021
O ×2 at 0.9778 0.9018 0.6302
O ×2 at 0.2429 0.0976 0.8967
Volume 117.0 Å³ per formula unit, formation energy −0.877 eV/atom

H2
Space group P-1 (No. 2), 1 atoms in the conventional cell
Cell: a = 0.978 Å, b = 2.590 Å, c = 2.606 Å, α = 60.20 °, β = 83.85 °, γ = 89.45 °
H ×1 at 0.0000 0.0000 0.0000
Volume 11.4 Å³ per formula unit, formation energy 0.512 eV/atom